Relaxed crystal structures (calculated, ±1.2 kcal/mol per atom)

LuAl3
Space group P6_3/mmc (No. 194), 8 atoms in the conventional cell
Cell: a = 6.057 Å, c = 4.629 Å
Lu ×2; neighbours 12 Al at 3.00–3.03 Å, 8 Lu at 4.19–4.63 Å
Al ×6; neighbours 6 Al at 2.76–2.81 Å, 4 Lu at 3.00–3.03 Å
Volume 73.5 Å³ per formula unit, formation energy -38 kcal/mol
Same arrangement of atoms: PaGa3, ZrZn3

NiSe
Space group R3m (No. 160), 18 atoms in the conventional cell
Cell: a = 9.987 Å, c = 3.323 Å
Ni ×9; neighbours 5 Se at 2.38–2.46 Å
Se ×9; neighbours 5 Ni at 2.38–2.46 Å
Volume 31.9 Å³ per formula unit, formation energy -19 kcal/mol
Same arrangement of atoms: NiS

MgSi2
Space group P1 (No. 1), 24 atoms in the conventional cell
Cell: a = 5.910 Å, b = 6.909 Å, c = 11.428 Å, α = 79.20 °, β = 84.64 °, γ = 82.07 °
Mg ×1; neighbours 6 Si at 2.67–3.08 Å, 4 Mg at 2.97–3.51 Å
Mg ×1; neighbours 7 Si at 2.66–3.07 Å, 2 Mg at 2.94–3.30 Å
Mg ×1; neighbours 5 Si at 2.67–2.88 Å, 3 Mg at 3.02–3.42 Å
Mg ×1; neighbours 6 Si at 2.64–3.15 Å, 2 Mg at 2.94–3.11 Å
Mg ×1; neighbours 5 Si at 2.66–3.03 Å, 5 Mg at 3.12–3.51 Å
Mg ×1; neighbours 7 Si at 2.70–3.06 Å, 2 Mg at 3.11–3.30 Å
Mg ×1; neighbours 6 Si at 2.63–3.08 Å, 4 Mg at 2.97–3.12 Å
Mg ×1; neighbours 5 Si at 2.61–2.95 Å, 4 Mg at 2.98–3.33 Å
Si ×1; neighbours 4 Si at 2.42–2.46 Å, 1 Mg at 3.15 Å
Si ×1; neighbours 3 Si at 2.38–2.42 Å, 3 Mg at 2.67–2.82 Å
Si ×1; neighbours 3 Si at 2.41–2.48 Å, 4 Mg at 2.78–2.92 Å
Si ×1; neighbours 4 Si at 2.40–2.46 Å, 1 Mg at 2.86 Å
Si ×1; neighbours 2 Si at 2.42–2.45 Å, 5 Mg at 2.65–2.95 Å
Si ×1; neighbours 3 Si at 2.34–2.44 Å, 3 Mg at 2.76–2.96 Å
Si ×1; neighbours 3 Si at 2.36–2.40 Å, 3 Mg at 2.78–3.08 Å
Si ×1; neighbours 3 Si at 2.34–2.42 Å, 3 Mg at 2.64–2.88 Å
Si ×1; neighbours 2 Si at 2.45–2.51 Å, 5 Mg at 2.68–3.06 Å
Si ×1; neighbours 4 Si at 2.40–2.45 Å, 1 Mg at 2.92 Å
Si ×1; neighbours 3 Si at 2.34–2.41 Å, 2 Mg at 2.63–2.67 Å
Si ×1; neighbours 3 Si at 2.33–2.41 Å, 2 Mg at 2.65–2.80 Å
Si ×1; neighbours 3 Si at 2.41–2.45 Å, 5 Mg at 2.86–3.08 Å
Si ×1; neighbours 2 Si at 2.33–2.38 Å, 3 Mg at 2.61–2.70 Å
Si ×1; neighbours 3 Si at 2.40–2.51 Å, 4 Mg at 2.75–3.07 Å
Si ×1; neighbours 3 Si at 2.38–2.46 Å, 2 Mg at 2.72–2.83 Å
Volume 56.6 Å³ per formula unit, formation energy 10 kcal/mol

OsPS
Space group P2_1/c (No. 14), 12 atoms in the conventional cell
Cell: a = 5.739 Å, b = 5.752 Å, c = 5.806 Å, β = 110.69 °
P ×4; neighbours 1 S at 2.24 Å, 3 Os at 2.37–2.39 Å
Os ×4; neighbours 3 S at 2.32 Å, 3 P at 2.37–2.39 Å
S ×4; neighbours 1 P at 2.24 Å, 3 Os at 2.32 Å
Volume 44.8 Å³ per formula unit, formation energy -36 kcal/mol

Ba6Cu3Hg3O13
Space group C2/m (No. 12), 50 atoms in the conventional cell
Cell: a = 16.267 Å, b = 5.381 Å, c = 10.921 Å, β = 119.78 °
Ba ×4; neighbours 9 O at 2.69–2.86 Å
Ba ×4; neighbours 8 O at 2.73–2.82 Å
Ba ×4; neighbours 8 O at 2.72–2.83 Å
Cu ×4; neighbours 4 O at 1.91 Å
Cu ×2; neighbours 4 O at 1.91 Å
Hg ×2; neighbours 4 O at 1.99–2.69 Å
Hg ×4; neighbours 3 O at 1.99–2.68 Å
O ×4; neighbours 1 Hg at 1.99 Å, 4 Ba at 2.77–2.86 Å
O ×4; neighbours 1 Hg at 1.99 Å, 4 Ba at 2.78–2.83 Å
O ×4; neighbours 1 Hg at 1.99 Å, 4 Ba at 2.77–2.86 Å
O ×4; neighbours 2 Cu at 1.91 Å, 4 Ba at 2.72–2.80 Å
O ×8; neighbours 2 Cu at 1.91 Å, 4 Ba at 2.72–2.81 Å
O ×2; neighbours 4 Hg at 2.68 Å, 2 Ba at 2.69 Å
Volume 414.8 Å³ per formula unit, formation energy -1037 kcal/mol

Li2Cr2P3O12
Space group P-1 (No. 2), 38 atoms in the conventional cell
Cell: a = 8.125 Å, b = 8.223 Å, c = 8.625 Å, α = 117.67 °, β = 90.48 °, γ = 119.43 °
Li ×2; neighbours 4 O at 1.92–2.08 Å
Li ×2; neighbours 4 O at 1.93–1.99 Å
Cr ×2; neighbours 6 O at 1.94–2.00 Å
Cr ×2; neighbours 6 O at 1.82–1.97 Å
P ×2; neighbours 4 O at 1.51–1.57 Å
P ×2; neighbours 4 O at 1.52–1.53 Å
P ×2; neighbours 4 O at 1.50–1.55 Å
O ×2; neighbours 1 P at 1.52 Å, 1 Li at 1.98 Å, 1 Cr at 1.98 Å
O ×2; neighbours 1 P at 1.53 Å, 1 Cr at 1.87 Å
O ×2; neighbours 1 P at 1.53 Å, 1 Cr at 1.95 Å, 1 Li at 1.97 Å
O ×2; neighbours 1 P at 1.53 Å, 1 Li at 1.92 Å, 1 Cr at 1.97 Å
O ×2; neighbours 1 P at 1.51 Å, 1 Cr at 1.89 Å
O ×2; neighbours 1 P at 1.53 Å, 1 Li at 1.98 Å, 1 Cr at 2.00 Å
O ×2; neighbours 1 P at 1.50 Å, 1 Cr at 1.94 Å
O ×2; neighbours 1 P at 1.54 Å, 1 Cr at 1.95 Å, 1 Li at 1.96 Å
O ×2; neighbours 1 P at 1.57 Å, 2 Li at 1.99–2.08 Å, 1 Cr at 2.00 Å
O ×2; neighbours 1 P at 1.55 Å, 1 Cr at 1.82 Å
O ×2; neighbours 1 P at 1.54 Å, 1 Li at 1.93 Å, 1 Cr at 1.97 Å
O ×2; neighbours 1 P at 1.52 Å, 1 Cr at 1.83 Å
Volume 211.5 Å³ per formula unit, formation energy -1074 kcal/mol

Eu3Ga2P4
Space group C2/c (No. 15), 36 atoms in the conventional cell
Cell: a = 12.976 Å, b = 10.095 Å, c = 6.533 Å, β = 90.38 °
Eu ×8; neighbours 6 P at 2.95–3.39 Å, 3 Ga at 3.40–3.72 Å, 7 Eu at 3.70–4.94 Å
Eu ×4; neighbours 6 P at 2.93–3.10 Å, 4 Ga at 3.42–3.63 Å, 4 Eu at 3.70–3.84 Å
Ga ×8; neighbours 4 P at 2.37–2.45 Å, 5 Eu at 3.40–3.72 Å
P ×8; neighbours 2 Ga at 2.43–2.45 Å, 5 Eu at 3.05–3.39 Å
P ×8; neighbours 2 Ga at 2.37–2.39 Å, 4 Eu at 2.93–2.99 Å
Volume 213.9 Å³ per formula unit, formation energy -215 kcal/mol

Cs2CuSbCl6
Space group Fm-3m (No. 225), 40 atoms in the conventional cell
Cell: a = 10.311 Å
Cs ×8; neighbours 12 Cl at 3.65 Å
Cu ×4; neighbours 6 Cl at 2.52 Å
Sb ×4; neighbours 6 Cl at 2.64 Å
Cl ×24; neighbours 1 Cu at 2.52 Å, 1 Sb at 2.64 Å, 4 Cs at 3.65 Å
Volume 274.1 Å³ per formula unit, formation energy -349 kcal/mol
Same arrangement of atoms: K2ScAuCl6, Cs2KScCl6, LiSr2ReO6, Rb2NaCeI6